## Relaxed crystal structure (computed, ±0.03 eV/atom)

### TlLaP2Se6
Space group P2_1/c (No. 14), 40 atoms in the conventional cell
Cell: a = 12.243 Å, b = 7.746 Å, c = 11.827 Å, β = 109.97 °
La ×4 at 0.1523 0.1034 0.4057
Tl ×4 at 0.3685 0.9073 0.1233
P ×4 at 0.8197 0.0983 0.2523
P ×4 at 0.2959 0.3832 0.2355
Se ×4 at 0.3791 0.2915 0.4189
Se ×4 at 0.2942 0.7905 0.3628
Se ×4 at 0.1730 0.1867 0.1368
Se ×4 at 0.9074 0.1937 0.4356
Se ×4 at 0.3965 0.4840 0.1322
Se ×4 at 0.0549 0.4775 0.3194
Volume 263.6 Å³ per formula unit, formation energy −0.800 eV/atom